Crystal structures of TbPt2In (computed, ±0.6 kcal/mol)

a) P6_3/mmc, 79.8 Å³ per formula unit, energy above the lowest 14.5 kcal/mol; a = 4.768 Å, c = 8.109 Å
   Tb (0.000, 0.000, 0.500): 6 Pt at 2.84 Å, 6 In at 3.42 Å, 8 Tb at 4.05–4.77 Å
   In (0.667, 0.333, 0.750): 8 Pt at 2.74–3.05 Å, 6 Tb at 3.42 Å
   Pt (0.667, 0.333, 0.088): 4 Pt at 2.62–3.10 Å, 4 In at 2.74–3.05 Å, 3 Tb at 2.84 Å
b) P6_3/mmc, 78.8 Å³ per formula unit, energy above the lowest 0.0 kcal/mol; a = 4.522 Å, c = 8.904 Å
   Tb (0.667, 0.333, 0.750): 8 Pt at 2.98–3.02 Å, 6 In at 3.43 Å, 6 Tb at 4.52 Å
   In (0.000, 0.000, 0.000): 6 Pt at 2.73 Å, 6 Tb at 3.43 Å
   Pt (0.667, 0.333, 0.411): 3 In at 2.73 Å, 4 Pt at 2.87–3.05 Å, 4 Tb at 2.98–3.02 Å

* * *

Crystal structures of TbSbO4 (±4 kJ/mol)

A) P-1, 74.7 Å³ per formula unit, energy above the lowest 0.0 kJ/mol
   Tb: 8 O at 2.21–3.00 Å
   Sb: 6 O at 1.93–2.01 Å
   O: 1 to 2 Sb at 1.93–2.01 Å, 1 to 3 Tb at 2.21–3.00 Å
B) P2_1/c, 74.6 Å³ per formula unit, energy above the lowest 0.0 kJ/mol
   Tb: 8 O at 2.23–2.84 Å
   Sb: 6 O at 1.93–2.01 Å
   O: 1 to 2 Sb at 1.93–2.01 Å, 1 to 3 Tb at 2.23–2.84 Å